# Crystal structures (calculated, machine-learned potential, ±3 kJ/mol per atom)

Nd3NbO7
Space group Pnma (No. 62), 44 atoms in the conventional cell
Cell: a = 7.584 Å, b = 10.853 Å, c = 7.491 Å
Nd ×4 at 0.5084 0.2500 0.7195; neighbours 8 O at 2.38–3.12 Å
Nd ×8 at 0.2515 0.0236 0.4534; neighbours 8 O at 2.29–3.33 Å
Nb ×4 at 0.5042 0.2500 0.2474; neighbours 6 O at 1.93–2.04 Å
O ×8 at 0.9640 0.8732 0.9502; neighbours 1 Nb at 2.04 Å, 3 Nd at 2.40–2.43 Å
O ×4 at 0.2478 0.2500 0.3286; neighbours 2 Nb at 1.93–2.04 Å, 2 Nd at 2.63 Å
O ×8 at 0.7456 0.8814 0.2739; neighbours 4 Nd at 2.29–2.40 Å
O ×8 at 0.5416 0.8838 0.9148; neighbours 1 Nb at 1.93 Å, 4 Nd at 2.41–3.33 Å
Volume 154.2 Å³ per formula unit, formation energy −3814 kJ/mol

Nd2ScNbO7
Space group Imma (No. 74), 44 atoms in the conventional cell
Cell: a = 7.352 Å, b = 7.485 Å, c = 10.469 Å
Nd ×4 at 0.2500 0.2500 0.7500; neighbours 8 O at 2.24–2.65 Å
Nd ×4 at 0.5000 0.5000 0.5000; neighbours 8 O at 2.30–2.59 Å
Sc ×4 at 0.7500 0.7500 0.7500; neighbours 6 O at 2.09–2.12 Å
Nb ×4 at 0.0000 0.0000 0.5000; neighbours 6 O at 1.97–2.00 Å
O ×4 at 0.5000 0.2500 0.6281; neighbours 4 Nd at 2.24–2.30 Å
O ×4 at 0.0000 0.2500 0.5675; neighbours 2 Nb at 2.00 Å, 2 Nd at 2.65 Å
O ×4 at 0.5000 0.7500 0.6541; neighbours 2 Sc at 2.09 Å, 2 Nd at 2.47 Å
O ×16 at 0.8025 0.4659 0.3754; neighbours 1 Nb at 1.97 Å, 1 Sc at 2.12 Å, 2 Nd at 2.53–2.59 Å
Volume 144.0 Å³ per formula unit, formation energy −3849 kJ/mol